## Polymorphs of KHg3 (computed, ±7 meV/atom)

A) Fm-3m, 109.4 Å³ per formula unit, energy above the lowest 20 meV/atom; a = 7.593 Å
   K (0.000, 0.500, 0.500): 14 Hg at 3.29–3.80 Å
   Hg (0.750, 0.750, 0.250): 4 Hg at 3.29 Å, 4 K at 3.29 Å
   Hg (0.000, 0.500, 0.000): 8 Hg at 3.29 Å, 6 K at 3.80 Å

B) Pm-3m, 111.9 Å³ per formula unit, energy above the lowest 31 meV/atom; a = 4.819 Å
   K (0.500, 0.500, 0.500): 12 Hg at 3.41 Å, 6 K at 4.82 Å
   Hg (0.500, 0.000, 0.000): 4 K at 3.41 Å

C) P6_3/mmc, 111.7 Å³ per formula unit, energy above the lowest 0 meV/atom; a = 6.986 Å, c = 5.286 Å
   K (0.667, 0.333, 0.250): 12 Hg at 3.41–3.50 Å, 6 K at 4.82 Å
   Hg (0.309, 0.155, 0.750): 6 Hg at 3.24 Å, 4 K at 3.41–3.50 Å

D) I4/mmm, 109.9 Å³ per formula unit, energy above the lowest 17 meV/atom; a = 4.978 Å, c = 8.872 Å
   K (0.500, 0.500, 0.500): 12 Hg at 3.33–3.52 Å, 4 K at 4.98 Å
   Hg (0.500, 0.000, 0.750): 4 K at 3.33 Å
   Hg (0.500, 0.500, 0.000): 4 K at 3.52 Å

---

## Polymorphs of KHgBr3O (±4 kJ/mol)

1) P1, 176.8 Å³ per formula unit, relative energy 11.0 kJ/mol; a = 4.111 Å, b = 8.345 Å, c = 10.736 Å, α = 78.8 °, β = 89.8 °, γ = 78.3 °
   K: 2 to 3 O at 2.55–2.71 Å, 3 to 5 Br at 3.33–3.63 Å
   Hg: 3 to 4 Br at 2.45–3.30 Å
   Br: 0 to 1 O at 1.77–1.80 Å, 0 to 2 Hg at 2.45–3.30 Å, 0 to 2 K at 3.33–3.63 Å
   O: 1 Br at 1.77–1.80 Å, 2 to 3 K at 2.55–2.71 Å
2) Cmc2_1, 167.7 Å³ per formula unit, relative energy 0.0 kJ/mol; a = 4.334 Å, b = 15.515 Å, c = 9.975 Å
   K: 2 O at 2.56 Å, 6 Br at 3.32–3.37 Å
   Hg: 2 Br at 2.42 Å
   Br: 0 to 1 Hg at 2.42 Å, 0 to 3 K at 3.32–3.37 Å, 0 to 1 O at 1.78 Å
   O: 1 Br at 1.78 Å, 2 K at 2.56 Å
3) P2_1, 156.5 Å³ per formula unit, relative energy 0.2 kJ/mol; a = 4.387 Å, b = 8.549 Å, c = 8.346 Å, β = 90.6 °
   K: 2 O at 2.64 Å, 5 Br at 3.39–3.49 Å
   Hg: 3 Br at 2.52–2.75 Å
   Br: 0 to 2 Hg at 2.52–2.75 Å, 0 to 4 K at 3.39–3.49 Å, 0 to 1 O at 1.77 Å
   O: 1 Br at 1.77 Å, 2 K at 2.64 Å

---

## Polymorphs of KHgC3N3S3 (±7 meV/atom)

1) P2_1/c, 218.6 Å³ per formula unit, relative energy 0 meV/atom; a = 11.828 Å, b = 3.974 Å, c = 21.719 Å, β = 121.1 °
   K: 7 N at 2.85–2.97 Å, 1 S at 3.53 Å
   Hg: 4 S at 2.41–2.76 Å
   C: 1 N at 1.17 Å, 1 S at 1.67 Å
   S: 1 C at 1.67 Å, 1 to 2 Hg at 2.41–2.76 Å, 0 to 1 K at 3.53 Å
   N: 1 C at 1.17 Å, 2 to 3 K at 2.85–2.97 Å

2) P2_1/m, 219.1 Å³ per formula unit, relative energy 0 meV/atom; a = 10.837 Å, b = 3.979 Å, c = 11.204 Å, β = 114.9 °
   K: 7 N at 2.88–2.96 Å, 1 S at 3.50 Å
   Hg: 4 S at 2.41–2.74 Å
   C: 1 N at 1.17 Å, 1 S at 1.67 Å
   S: 1 C at 1.67 Å, 1 to 2 Hg at 2.41–2.74 Å, 0 to 1 K at 3.50 Å
   N: 1 C at 1.17 Å, 2 to 3 K at 2.88–2.96 Å

---

## Polymorphs of KHoMo2O8

A) Pbcn, 180.3 Å³ per formula unit, energy above the lowest 6 meV/atom; a = 5.055 Å, b = 18.076 Å, c = 7.893 Å
   K (0.000, 0.228, 0.750): 8 O at 2.67–3.37 Å
   Ho (0.000, 0.995, 0.750): 8 O at 2.27–2.48 Å
   Mo (0.021, 0.601, 0.515): 6 O at 1.72–2.70 Å
   O (0.110, 0.689, 0.979): 1 Mo at 1.72 Å, 2 K at 2.67–2.77 Å
   O (0.269, 0.899, 0.837): 1 Mo at 1.76 Å, 1 Ho at 2.30 Å, 1 K at 3.37 Å
   O (0.250, 0.967, 0.505): 2 Mo at 1.85–2.70 Å, 2 Ho at 2.37–2.48 Å
   O (0.242, 0.594, 0.692): 2 Mo at 1.79–2.67 Å, 1 Ho at 2.27 Å, 1 K at 2.79 Å

B) C2/c, 155.1 Å³ per formula unit, energy above the lowest 0 meV/atom; a = 10.545 Å, b = 10.190 Å, c = 7.662 Å, β = 131.1 °
   K (0.000, 0.195, 0.250): 12 O at 2.72–3.21 Å
   Ho (0.000, 0.769, 0.250): 8 O at 2.24–2.58 Å
   Mo (0.804, 0.497, 0.258): 6 O at 1.74–2.46 Å
   O (0.809, 0.416, 0.062): 2 Mo at 1.74–2.46 Å, 2 K at 2.72 Å
   O (0.269, 0.658, 0.376): 1 Mo at 1.82 Å, 2 Ho at 2.35–2.58 Å, 1 K at 3.17 Å
   O (0.026, 0.608, 0.471): 2 Mo at 1.95–2.10 Å, 1 Ho at 2.24 Å, 1 K at 3.07 Å
   O (0.625, 0.425, 0.192): 1 Mo at 1.77 Å, 1 Ho at 2.28 Å, 2 K at 2.97–3.21 Å